## Crystal structure (calculated, from a machine-learned potential, ±3 kJ/mol per atom)

Na6MgNi2O6
Space group P-1 (No. 2), 15 atoms in the conventional cell
Cell: a = 5.711 Å, b = 5.983 Å, c = 6.109 Å, α = 110.75 °, β = 90.41 °, γ = 96.26 °
Na ×2 at 0.0338 0.4371 0.2204
Na ×2 at 0.2244 0.9932 0.1219
Na ×2 at 0.3918 0.6949 0.6415
Mg ×1 at 0.0000 0.0000 0.5000
Ni ×2 at 0.3786 0.3042 0.8105
O ×2 at 0.1799 0.0097 0.7761
O ×2 at 0.2295 0.2938 0.5018
O ×2 at 0.3069 0.6210 0.0384
Volume 193.8 Å³ per formula unit, formation energy -2169 kJ/mol